## CoPt3 polymorphs (calculated, ±3 kJ/mol)

A) Pm-3m, 56.5 Å³ per formula unit, energy above the lowest 0.0 kJ/mol; a = 3.838 Å
   Co (0.000, 0.000, 0.000): 12 Pt at 2.71 Å
   Pt (0.000, 0.500, 0.500): 8 Pt at 2.71 Å, 4 Co at 2.71 Å

B) R-3m, 56.5 Å³ per formula unit, energy above the lowest 18.1 kJ/mol; a = 2.718 Å, c = 26.505 Å
   Co (0.667, 0.333, 0.333): 6 Pt at 2.59 Å, 6 Co at 2.72 Å
   Pt (0.000, 0.000, 0.255): 3 Co at 2.59 Å, 9 Pt at 2.72–2.83 Å
   Pt (0.333, 0.667, 0.167): 12 Pt at 2.72–2.83 Å